Relaxed crystal structures (calculated, from a machine-learned potential, ±3 kJ/mol per atom)

MgZn2MnWO6
Space group P1 (No. 1), 11 atoms in the conventional cell
Cell: a = 5.163 Å, b = 5.230 Å, c = 5.257 Å, α = 60.18 °, β = 73.35 °, γ = 81.42 °
Mg ×1 at 0.3746 0.0105 0.5624; neighbours 6 O at 2.06–2.18 Å
Mn ×1 at 0.8708 0.3857 0.3785; neighbours 6 O at 2.12–2.24 Å, 1 W at 2.68 Å
Zn ×1 at 0.3760 0.3449 0.8915; neighbours 6 O at 2.03–2.24 Å
Zn ×1 at 0.8716 0.6682 0.7363; neighbours 6 O at 1.97–2.25 Å
W ×1 at 0.8777 0.9763 0.0804; neighbours 6 O at 2.00–2.13 Å, 1 Mn at 2.68 Å
O ×1 at 0.6320 0.2909 0.1472; neighbours 1 W at 2.03 Å, 2 Zn at 2.04–2.25 Å, 1 Mg at 2.10 Å, 1 Mn at 2.21 Å
O ×1 at 0.1213 0.6923 0.9510; neighbours 2 Zn at 1.99–2.18 Å, 1 W at 2.05 Å, 1 Mg at 2.10 Å, 1 Mn at 2.16 Å
O ×1 at 0.1010 0.0172 0.3117; neighbours 1 W at 2.00 Å, 1 Mg at 2.18 Å, 2 Zn at 2.19–2.24 Å, 1 Mn at 2.24 Å
O ×1 at 0.1168 0.2958 0.6935; neighbours 2 Zn at 2.03–2.23 Å, 1 W at 2.06 Å, 1 Mg at 2.09 Å, 1 Mn at 2.20 Å
O ×1 at 0.6230 0.6877 0.5037; neighbours 2 Zn at 1.97–2.13 Å, 1 Mg at 2.06 Å, 1 Mn at 2.12 Å, 1 W at 2.13 Å
O ×1 at 0.6452 0.0231 0.8032; neighbours 1 W at 2.05 Å, 1 Mg at 2.16 Å, 2 Zn at 2.17 Å, 1 Mn at 2.21 Å
Volume 118.0 Å³ per formula unit, formation energy -2086 kJ/mol

---

MgY2Mn2O6
Space group Cm (No. 8), 22 atoms in the conventional cell
Cell: a = 6.173 Å, b = 3.428 Å, c = 13.775 Å, β = 91.38 °
Y ×2 at 0.4819 0.5000 0.5578; neighbours 7 O at 2.05–2.81 Å
Y ×2 at 0.0063 0.0000 0.9773; neighbours 6 O at 2.22–2.37 Å
Mg ×2 at 0.1484 0.5000 0.3715; neighbours 5 O at 2.14–2.35 Å
Mn ×2 at 0.3454 0.0000 0.2040; neighbours 4 O at 1.95–2.21 Å
Mn ×2 at 0.1637 0.5000 0.7565; neighbours 5 O at 2.06–2.33 Å
O ×2 at 0.1574 0.5000 0.5871; neighbours 3 Y at 2.05 Å, 1 Mn at 2.33 Å
O ×2 at 0.3439 0.0000 0.0628; neighbours 1 Mn at 1.95 Å, 3 Y at 2.32–2.37 Å
O ×2 at 0.3309 0.0000 0.4308; neighbours 3 Mg at 2.14–2.20 Å, 3 Y at 2.61–2.81 Å
O ×2 at 0.1731 0.5000 0.9092; neighbours 1 Mn at 2.10 Å, 3 Y at 2.22–2.24 Å
O ×2 at 0.4894 0.5000 0.7264; neighbours 3 Mn at 2.06 Å, 1 Y at 2.32 Å
O ×2 at 0.0279 0.0000 0.2665; neighbours 3 Mn at 2.16–2.21 Å, 2 Mg at 2.35 Å
Volume 145.7 Å³ per formula unit, formation energy -3084 kJ/mol

---

MgY6Mn6O18
Space group Cm (No. 8), 62 atoms in the conventional cell
Cell: a = 6.087 Å, b = 10.544 Å, c = 12.138 Å, β = 90.56 °
Y ×4 at 0.0084 0.3315 0.2245; neighbours 7 O at 2.24–2.43 Å
Y ×4 at 0.4973 0.1677 0.7358; neighbours 7 O at 2.28–2.51 Å
Y ×2 at 0.9926 0.0000 0.8184; neighbours 7 O at 2.11–2.60 Å
Y ×2 at 0.5048 0.5000 0.2714; neighbours 7 O at 2.27–2.43 Å
Mg ×2 at 0.9843 0.0000 0.6096; neighbours 4 O at 1.81–1.95 Å
Mn ×2 at 0.3629 0.0000 0.4947; neighbours 5 O at 1.88–2.21 Å
Mn ×4 at 0.1765 0.1692 0.0065; neighbours 5 O at 1.86–2.09 Å
Mn ×4 at 0.8065 0.1849 0.4801; neighbours 5 O at 1.98–2.50 Å
Mn ×2 at 0.6522 0.0000 0.0070; neighbours 5 O at 1.86–2.12 Å
O ×4 at 0.0042 0.3315 0.0240; neighbours 3 Mn at 2.00–2.02 Å, 1 Y at 2.43 Å
O ×4 at 0.4882 0.1627 0.5288; neighbours 3 Mn at 1.92–2.04 Å, 1 Y at 2.51 Å
O ×2 at 0.9985 0.0000 0.9923; neighbours 3 Mn at 2.09–2.12 Å, 1 Y at 2.11 Å
O ×2 at 0.5052 0.5000 0.4606; neighbours 1 Mg at 1.81 Å, 3 Mn at 2.21–2.31 Å, 1 Y at 2.30 Å
O ×2 at 0.6257 0.0000 0.8493; neighbours 1 Mn at 1.92 Å, 3 Y at 2.27–2.37 Å
O ×4 at 0.3268 0.3182 0.3173; neighbours 1 Mn at 1.98 Å, 3 Y at 2.24–2.27 Å
O ×4 at 0.6851 0.3197 0.8484; neighbours 1 Mn at 1.92 Å, 3 Y at 2.26–2.39 Å
O ×2 at 0.3818 0.0000 0.3399; neighbours 1 Mn at 1.88 Å, 3 Y at 2.39–2.43 Å
O ×2 at 0.1928 0.5000 0.1589; neighbours 1 Mn at 1.86 Å, 3 Y at 2.25–2.33 Å
O ×4 at 0.3522 0.3572 0.6817; neighbours 1 Mg at 1.92 Å, 3 Y at 2.28–2.39 Å, 1 Mn at 2.50 Å
O ×4 at 0.6610 0.3502 0.1587; neighbours 1 Mn at 1.86 Å, 3 Y at 2.26–2.30 Å
O ×2 at 0.7870 0.5000 0.6642; neighbours 1 Mg at 1.95 Å, 1 Mn at 2.11 Å, 3 Y at 2.34–2.60 Å
Volume 389.5 Å³ per formula unit, formation energy -8957 kJ/mol

---

Mg6YMnO8
Space group P4/mmm (No. 123), 16 atoms in the conventional cell
Cell: a = 4.355 Å, c = 8.713 Å
Y ×1 at 0.5000 0.5000 0.0000; neighbours 6 O at 2.18–2.29 Å
Mg ×1 at 0.0000 0.0000 0.5000; neighbours 6 O at 2.05–2.18 Å
Mg ×1 at 0.5000 0.5000 0.5000; neighbours 6 O at 2.07–2.18 Å
Mg ×4 at 0.0000 0.5000 0.2635; neighbours 6 O at 2.06–2.30 Å
Mn ×1 at 0.0000 0.0000 0.0000; neighbours 6 O at 2.18–2.31 Å
O ×2 at 0.0000 0.0000 0.2648; neighbours 5 Mg at 2.05–2.18 Å, 1 Mn at 2.31 Å
O ×2 at 0.5000 0.5000 0.2630; neighbours 5 Mg at 2.07–2.18 Å, 1 Y at 2.29 Å
O ×2 at 0.0000 0.5000 0.0000; neighbours 2 Y at 2.18 Å, 2 Mn at 2.18 Å, 2 Mg at 2.30 Å
O ×2 at 0.0000 0.5000 0.5000; neighbours 6 Mg at 2.06–2.18 Å
Volume 165.3 Å³ per formula unit, formation energy -4405 kJ/mol